## Mixtures of solids and their lowest-energy products at 0 K (calculated)

Al2Se3 + Tm2Se3: no products of lower energy found
RbI + InI3 → RbInI4   -0.34 ± 0.04 eV
NiS + ZrS2: no products of lower energy found
Nd2O3 + SiO2 → Nd2SiO5   -1.15 ± 0.13 eV
ScI3 + Al: no products of lower energy found
Er2Se3 + Li2Se → 2 LiErSe2   -0.55 ± 0.2 eV
Nd2Se3 + U → 2 NdSe + USe   -0.53 ± 0.2 eV
SiTe2 + Zr → Si + ZrTe2   -3.16 ± 0.15 eV